Crystal structures (calculated, ±0.05 eV per atom)

SmPt3
Space group Pm-3m (No. 221), 4 atoms in the conventional cell
Cell: a = 4.102 Å
Sm ×1 at 0.5000 0.5000 0.5000; neighbours 12 Pt at 2.90 Å, 6 Sm at 4.10 Å
Pt ×3 at 0.0000 0.0000 0.5000; neighbours 4 Sm at 2.90 Å, 8 Pt at 2.90 Å
Volume 69.0 Å³ per formula unit, formation energy −3.66 eV per formula unit
Same arrangement of atoms: YTl3, ErPd3, TbPd3, VRh3

Sm4Pt
Space group I-42d (No. 122), 20 atoms in the conventional cell
Cell: a = 8.981 Å, c = 7.479 Å
Sm ×16 at 0.2986 0.0429 0.0966; neighbours 2 Pt at 2.80–3.18 Å, 12 Sm at 3.43–4.26 Å
Pt ×4 at 0.0000 0.5000 0.2500; neighbours 8 Sm at 2.80–3.18 Å
Volume 150.8 Å³ per formula unit, formation energy −2.10 eV per formula unit
Same arrangement of atoms: Hf4Fe

Sm3Pt4
Space group R-3 (No. 148), 42 atoms in the conventional cell
Cell: a = 13.349 Å, c = 5.673 Å
Sm ×18 at 0.0440 0.8338 0.2388; neighbours 9 Pt at 2.86–3.29 Å, 9 Sm at 3.45–4.44 Å
Pt ×3 at 0.6667 0.3333 0.3333; neighbours 2 Pt at 2.84 Å, 6 Sm at 2.90 Å
Pt ×3 at 0.0000 0.0000 0.5000; neighbours 2 Pt at 2.84 Å, 6 Sm at 2.96 Å
Pt ×18 at 0.9424 0.3888 0.6110; neighbours 7 Sm at 2.86–3.29 Å, 3 Pt at 2.86–2.95 Å
Volume 145.9 Å³ per formula unit, formation energy −7.78 eV per formula unit
Same arrangement of atoms: La3Pt4, Th3Pd4, La3Pd4, Nd3Au4

SmPtSn
Space group Pnma (No. 62), 12 atoms in the conventional cell
Cell: a = 7.243 Å, b = 4.567 Å, c = 7.927 Å
Sm ×4 at 0.9886 0.2500 0.6972; neighbours 6 Pt at 3.03–3.52 Å, 6 Sn at 3.18–3.33 Å, 6 Sm at 3.72–4.57 Å
Sn ×4 at 0.1783 0.7500 0.9165; neighbours 4 Pt at 2.68–2.83 Å, 6 Sm at 3.18–3.33 Å
Pt ×4 at 0.2871 0.7500 0.5905; neighbours 4 Sn at 2.68–2.83 Å, 6 Sm at 3.03–3.52 Å
Volume 65.6 Å³ per formula unit, formation energy −3.51 eV per formula unit

SmPtSn
Space group P-62m (No. 189), 9 atoms in the conventional cell
Cell: a = 7.465 Å, c = 4.038 Å
Sm ×3 at 0.4077 0.4077 0.0000; neighbours 5 Pt at 3.03 Å, 6 Sn at 3.22–3.34 Å, 6 Sm at 3.92–4.04 Å
Sn ×3 at 0.0000 0.2567 0.5000; neighbours 4 Pt at 2.78–2.82 Å, 6 Sm at 3.22–3.34 Å, 2 Sn at 3.32 Å
Pt ×2 at 0.3333 0.6667 0.5000; neighbours 3 Sn at 2.82 Å, 6 Sm at 3.03 Å
Pt ×1 at 0.0000 0.0000 0.0000; neighbours 6 Sn at 2.78 Å, 3 Sm at 3.04 Å
Volume 65.0 Å³ per formula unit, formation energy −3.52 eV per formula unit
Same arrangement of atoms: NdPtIn, MgHoPd, NdCuIn, DyIrIn

YbSmPt2
Space group Fm-3m (No. 225), 16 atoms in the conventional cell
Cell: a = 6.936 Å
Yb ×4 at 0.5000 0.5000 0.0000; neighbours 8 Pt at 3.00 Å, 6 Sm at 3.47 Å
Sm ×4 at 0.0000 0.0000 0.5000; neighbours 8 Pt at 3.00 Å, 6 Yb at 3.47 Å, 12 Sm at 4.90 Å
Pt ×8 at 0.2500 0.2500 0.2500; neighbours 4 Sm at 3.00 Å, 4 Yb at 3.00 Å
Volume 83.4 Å³ per formula unit, formation energy −4.07 eV per formula unit
Same arrangement of atoms: PmAgAu2


Crystal structure (±5 kJ/mol per atom)

### Pt2Sn3
Space group P6_3/mmc (No. 194), 10 atoms in the conventional cell
Cell: a = 4.319 Å, c = 12.940 Å
Sn ×4 at 0.6667 0.3333 0.0709; neighbours 4 Pt at 2.66–2.77 Å, 6 Sn at 3.10–3.40 Å
Sn ×2 at 0.0000 0.0000 0.2500; neighbours 6 Pt at 2.85 Å, 6 Sn at 3.40 Å
Pt ×4 at 0.3333 0.6667 0.1434; neighbours 7 Sn at 2.66–2.85 Å, 1 Pt at 2.76 Å
Volume 104.5 Å³ per formula unit, formation energy -247 kJ/mol